Relaxed crystal structures (computed, from a machine-learned potential, ±0.7 kcal/mol per atom)

### K4Na4Ba2MnTi8W8Si16O58
Space group P-1 (No. 2), 101 atoms in the conventional cell
Cell: a = 10.155 Å, b = 10.226 Å, c = 14.407 Å, α = 71.95 °, β = 72.31 °, γ = 85.43 °
K ×2 at 0.5889 0.5941 0.8163
K ×2 at 0.1554 0.0504 0.3417
Ba ×2 at 0.4020 0.3899 0.6709
Na ×2 at 0.5268 0.0370 0.6189
Na ×2 at 0.9712 0.4793 0.3756
Ti ×2 at 0.2746 0.7162 0.5031
Ti ×2 at 0.2200 0.7828 0.9970
Ti ×2 at 0.2621 0.7224 0.7445
Ti ×2 at 0.2789 0.7382 0.2561
Mn ×1 at 0.0000 0.0000 0.0000
Si ×2 at 0.7416 0.9542 0.9141
Si ×2 at 0.0434 0.2546 0.0927
Si ×2 at 0.4703 0.2671 0.9431
Si ×2 at 0.7422 0.5277 0.0562
Si ×2 at 0.2229 0.0032 0.5764
Si ×2 at 0.9869 0.7593 0.4236
Si ×2 at 0.5451 0.7688 0.5558
Si ×2 at 0.2493 0.4517 0.4397
W ×2 at 0.2650 0.9959 0.8123
W ×2 at 0.0006 0.7390 0.1861
W ×2 at 0.4708 0.9392 0.8488
W ×2 at 0.0593 0.5341 0.1487
O ×2 at 0.3574 0.1443 0.9806
O ×2 at 0.8670 0.6397 0.0150
O ×2 at 0.6648 0.2147 0.6495
O ×2 at 0.7699 0.3529 0.3600
O ×2 at 0.8474 0.8511 0.8573
O ×2 at 0.3888 0.3960 0.9822
O ×2 at 0.3562 0.3448 0.3922
O ×2 at 0.5354 0.3239 0.8225
O ×2 at 0.6900 0.4611 0.1774
O ×2 at 0.1664 0.9446 0.0636
O ×2 at 0.0567 0.8363 0.9314
O ×2 at 0.3590 0.1020 0.5281
O ×2 at 0.8700 0.6399 0.4607
O ×2 at 0.2477 0.9073 0.5038
O ×2 at 0.0850 0.7120 0.4953
O ×2 at 0.4204 0.7886 0.9916
O ×2 at 0.1993 0.5843 0.0049
O ×2 at 0.4771 0.7194 0.4858
O ×2 at 0.3274 0.5283 0.4896
O ×2 at 0.3245 0.7977 0.8462
O ×2 at 0.1982 0.6755 0.1524
O ×2 at 0.4396 0.8103 0.6477
O ×2 at 0.1944 0.5452 0.3500
O ×2 at 0.1984 0.9282 0.6976
O ×2 at 0.0620 0.7888 0.3017
O ×2 at 0.6475 0.0410 0.8423
O ×2 at 0.9608 0.3474 0.1666
O ×2 at 0.1497 0.1485 0.8496
O ×2 at 0.0887 0.0983 0.5594
Volume 1355.0 Å³ per formula unit, formation energy -5865 kcal/mol

---

### KBaMnO4
Space group Pnma (No. 62), 28 atoms in the conventional cell
Cell: a = 7.761 Å, b = 5.770 Å, c = 10.229 Å
K ×4 at 0.3420 0.7500 0.9184
Ba ×4 at 0.0105 0.7500 0.1917
Mn ×4 at 0.7663 0.7500 0.9185
O ×4 at 0.6954 0.7500 0.0761
O ×8 at 0.6954 0.5078 0.8427
O ×4 at 0.9849 0.7500 0.9179
Volume 114.5 Å³ per formula unit, formation energy -366 kcal/mol


Relaxed crystal structures (±0.03 eV per atom)

KBaSrMnO6
Space group Cm (No. 8), 20 atoms in the conventional cell
Cell: a = 10.026 Å, b = 5.940 Å, c = 6.188 Å, β = 125.13 °
K ×2 at 0.2486 0.0000 0.7452; neighbours 12 O at 2.80–3.44 Å
Ba ×2 at 0.2409 0.5000 0.2224; neighbours 12 O at 2.71–3.51 Å
Sr ×2 at 0.4988 0.0000 0.5035; neighbours 6 O at 2.34–2.45 Å
Mn ×2 at 0.4855 0.5000 0.9526; neighbours 6 O at 1.72–2.03 Å
O ×4 at 0.0182 0.7706 0.2232; neighbours 1 Mn at 2.03 Å, 1 Sr at 2.45 Å, 2 Ba at 2.75–3.09 Å, 2 K at 3.01–3.07 Å
O ×4 at 0.0039 0.2150 0.7759; neighbours 1 Mn at 1.76 Å, 1 Sr at 2.37 Å, 2 K at 2.87–2.98 Å, 2 Ba at 2.93–3.15 Å
O ×2 at 0.2010 0.0000 0.2530; neighbours 1 Mn at 1.87 Å, 1 Sr at 2.45 Å, 2 K at 2.80–3.44 Å, 2 Ba at 3.02 Å
O ×2 at 0.7812 0.0000 0.8253; neighbours 1 Mn at 1.72 Å, 1 Sr at 2.34 Å, 2 Ba at 2.71–3.51 Å, 2 K at 3.00 Å
Volume 150.7 Å³ per formula unit, formation energy -19.18 eV per formula unit

KBaSrMnO6
Space group Ama2 (No. 40), 40 atoms in the conventional cell
Cell: a = 8.461 Å, b = 8.406 Å, c = 8.344 Å
K ×4 at 0.0000 0.0000 0.4935; neighbours 12 O at 2.76–3.32 Å
Ba ×4 at 0.5000 0.0000 0.0164; neighbours 12 O at 2.70–3.37 Å
Sr ×4 at 0.7500 0.7515 0.2570; neighbours 6 O at 2.38–2.43 Å
Mn ×4 at 0.2500 0.2240 0.7591; neighbours 6 O at 1.69–2.05 Å
O ×4 at 0.7500 0.2749 0.4697; neighbours 1 Mn at 1.76 Å, 1 Sr at 2.41 Å, 2 Ba at 2.86 Å, 2 K at 3.14 Å
O ×4 at 0.7500 0.6992 0.5394; neighbours 1 Mn at 1.94 Å, 1 Sr at 2.40 Å, 2 Ba at 2.70 Å, 2 K at 3.32 Å
O ×4 at 0.7500 0.0337 0.2326; neighbours 1 Mn at 2.05 Å, 1 Sr at 2.38 Å, 2 Ba at 2.79 Å, 2 K at 3.05 Å
O ×4 at 0.7500 0.9691 0.7034; neighbours 1 Mn at 1.69 Å, 1 Sr at 2.42 Å, 2 K at 2.76 Å, 2 Ba at 3.37 Å
O ×8 at 0.4629 0.7506 0.2645; neighbours 1 Mn at 1.82 Å, 1 Sr at 2.43 Å, 2 K at 2.85–3.11 Å, 2 Ba at 2.96–2.99 Å
Volume 148.4 Å³ per formula unit, formation energy -19.34 eV per formula unit